# Polymorphs of LaSi (calculated, ±0.3 kcal/mol)

1) Cmcm, 50.4 Å³ per formula unit, relative energy 0.0 kcal/mol; a = 4.534 Å, b = 13.428 Å, c = 6.618 Å
   La (0.500, 0.776, 0.750): 6 Si at 3.14–3.23 Å, 11 La at 3.72–4.53 Å
   La (0.000, 0.553, 0.750): 8 Si at 3.12–3.22 Å, 9 La at 3.60–4.53 Å
   Si (0.500, 0.591, 0.063): 2 Si at 2.47–2.59 Å, 7 La at 3.12–3.23 Å

2) Pnma, 50.5 Å³ per formula unit, relative energy 0.3 kcal/mol; a = 8.412 Å, b = 3.990 Å, c = 6.019 Å
   La (0.180, 0.250, 0.387): 7 Si at 3.13–3.28 Å, 10 La at 3.80–4.52 Å
   Si (0.034, 0.250, 0.883): 2 Si at 2.50 Å, 7 La at 3.13–3.28 Å

# Crystal structure (±0.05 eV per atom)

LaSi
Space group Cmcm (No. 63), 16 atoms in the conventional cell
Cell: a = 4.534 Å, b = 13.428 Å, c = 6.618 Å
La ×4 at 0.5000 0.7759 0.7500; neighbours 6 Si at 3.14–3.23 Å, 11 La at 3.72–4.53 Å
La ×4 at 0.0000 0.5526 0.7500; neighbours 8 Si at 3.12–3.22 Å, 9 La at 3.60–4.53 Å
Si ×8 at 0.5000 0.5911 0.0634; neighbours 2 Si at 2.47–2.59 Å, 7 La at 3.12–3.23 Å
Volume 50.4 Å³ per formula unit, formation energy −1.60 eV per formula unit

# La3SiQ3 (I4_132), Q = Cl, Br and I (±0.03 eV per atom)

compound,a (Å),volume per formula unit (Å³),Q–La distance (Å),formation energy (eV per formula unit)
La3SiCl3,11.840,207.5,2.99,−13.13
La3SiBr3,12.109,221.9,3.12,−11.62
La3SiI3,12.534,246.2,3.29,−9.85

# Crystal structure (±0.05 eV per atom)

### NiLaSnH
Space group Pnma (No. 62), 16 atoms in the conventional cell
Cell: a = 7.284 Å, b = 4.416 Å, c = 8.594 Å
La ×4 at 0.0124 0.2500 0.6892; neighbours 3 H at 2.35–2.46 Å, 5 Ni at 3.15–3.24 Å, 6 Sn at 3.28–3.45 Å
Ni ×4 at 0.7844 0.2500 0.0961; neighbours 1 H at 1.60 Å, 4 Sn at 2.65–3.05 Å, 5 La at 3.15–3.24 Å
Sn ×4 at 0.6544 0.2500 0.4331; neighbours 4 Ni at 2.65–3.05 Å, 6 La at 3.28–3.45 Å, 2 Sn at 3.36 Å
H ×4 at 0.4345 0.7500 0.9195; neighbours 1 Ni at 1.60 Å, 3 La at 2.35–2.46 Å
Volume 69.1 Å³ per formula unit, formation energy −2.71 eV per formula unit

# Polymorphs of MgLaFeSnO6 (±1.5 kcal/mol)

A) F-43m, 121.8 Å³ per formula unit, relative energy 60.7 kcal/mol; a = 7.868 Å
   La: 12 O at 2.78 Å
   Fe: 6 O at 1.95 Å
   Sn: 6 O at 1.99 Å
   O: 1 Fe at 1.95 Å, 1 Sn at 1.99 Å, 2 La at 2.78 Å

B) Pc, 116.4 Å³ per formula unit, relative energy 0.0 kcal/mol; a = 5.379 Å, b = 5.569 Å, c = 9.423 Å, β = 124.4 °
   La: 12 O at 2.33–3.37 Å
   Mg: 6 O at 2.14–2.35 Å
   Fe: 6 O at 1.97–2.09 Å
   Sn: 6 O at 2.02–2.07 Å
   O: 1 Sn at 2.02–2.07 Å, 1 Fe at 1.97–2.09 Å, 1 Mg at 2.14–2.35 Å, 2 La at 2.33–3.37 Å

# La3J4Sn13 (Pm-3n), J = Co, Rh and Ir (±1.2 kcal/mol per atom)

| compound | a (Å) | volume per formula unit (Å³) | energy of formation (kcal/mol) |
| --- | --- | --- | --- |
| La3Co4Sn13 | 9.579 | 439.5 | -215 |
| La3Rh4Sn13 | 9.699 | 456.2 | -318 |
| La3Ir4Sn13 | 9.712 | 458.0 | -289 |

# Polymorphs of Mg6LaSn (±5 kJ/mol)

a) Pm, 198.7 Å³ per formula unit, energy above the lowest 0.0 kJ/mol
   La: 12 Mg at 3.21–4.19 Å, 2 Sn at 3.29 Å, 2 La at 4.91 Å
   Mg: 6 Mg at 2.98–3.36 Å, 2 Sn at 3.21–3.43 Å, 2 La at 3.34 Å
   Mg: 8 Mg at 3.09–3.37 Å, 1 Sn at 3.10 Å, 2 La at 3.42 Å
   Mg: 8 Mg at 3.20–3.47 Å, 2 Sn at 3.26–3.38 Å, 2 La at 3.52 Å
   Mg: 6 Mg at 3.03–3.47 Å, 2 La at 3.29–3.32 Å, 2 Sn at 3.34 Å
   Mg: 2 Sn at 2.98 Å, 7 Mg at 3.04–3.32 Å, 2 La at 3.62–4.19 Å
   Mg: 9 Mg at 2.98–3.32 Å, 2 La at 3.21–3.42 Å
   Sn: 9 Mg at 2.98–3.43 Å, 2 La at 3.29 Å
b) Pm, 200.4 Å³ per formula unit, energy above the lowest 2.2 kJ/mol
   La: 2 Sn at 3.15–3.29 Å, 12 Mg at 3.30–4.20 Å, 2 La at 4.98 Å
   Mg: 8 Mg at 3.15–3.50 Å, 1 Sn at 3.17 Å, 2 La at 3.30–3.38 Å
   Mg: 8 Mg at 3.03–3.28 Å, 2 Sn at 3.29–3.38 Å, 2 La at 3.71–4.20 Å
   Mg: 2 Sn at 2.94 Å, 6 Mg at 3.11–3.37 Å, 2 La at 3.31 Å
   Mg: 7 Mg at 3.11–3.45 Å, 2 Sn at 3.39 Å, 2 La at 3.43 Å
   Mg: 8 Mg at 3.19–3.50 Å, 2 Sn at 3.32 Å, 2 La at 3.52 Å
   Mg: 9 Mg at 3.03–3.35 Å, 2 La at 3.35 Å
   Sn: 9 Mg at 2.94–3.39 Å, 2 La at 3.15–3.29 Å

# Polymorphs of CaLaCrSnO6 (±7 meV/atom)

a) Pc, 120.4 Å³ per formula unit, relative energy 0 meV/atom; a = 5.506 Å, b = 5.592 Å, c = 9.550 Å, β = 125.0 °
   Ca: 8 O at 2.35–2.77 Å
   La: 12 O at 2.39–3.37 Å
   Cr: 6 O at 1.99–2.00 Å
   Sn: 6 O at 2.04 Å
   O: 1 Cr at 1.99–2.00 Å, 1 Sn at 2.04 Å, 2 La at 2.39–3.37 Å, 1 to 2 Ca at 2.35–2.77 Å
b) F-43m, 121.1 Å³ per formula unit, relative energy 104 meV/atom; a = 7.854 Å
   Ca: 12 O at 2.78 Å
   La: 12 O at 2.78 Å
   Cr: 6 O at 1.93 Å
   Sn: 6 O at 1.99 Å
   O: 1 Cr at 1.93 Å, 1 Sn at 1.99 Å, 2 Ca at 2.78 Å, 2 La at 2.78 Å
c) F-43m, 127.4 Å³ per formula unit, relative energy 576 meV/atom; a = 7.987 Å
   Ca: 6 O at 2.16 Å
   La: 12 O at 2.83 Å
   Cr: 6 O at 1.84 Å
   Sn: 12 O at 2.83 Å
   O: 1 Cr at 1.84 Å, 1 Ca at 2.16 Å, 2 Sn at 2.83 Å, 2 La at 2.83 Å